## Crystal structures (computed, machine-learned potential, ±0.05 eV per atom)

### MgNi3C
Space group Pm-3m (No. 221), 5 atoms in the conventional cell
Cell: a = 3.812 Å
Mg ×1 at 0.0000 0.0000 0.0000; neighbours 12 Ni at 2.70 Å
Ni ×3 at 0.0000 0.5000 0.5000; neighbours 2 C at 1.91 Å, 8 Ni at 2.70 Å, 4 Mg at 2.70 Å
C ×1 at 0.5000 0.5000 0.5000; neighbours 6 Ni at 1.91 Å
Volume 55.4 Å³ per formula unit, formation energy -0.73 eV per formula unit
Same arrangement of atoms: Yb3GaC, TlPd3H, Pt3GaC, La3AlO

### Mg6NiCO8
Space group Amm2 (No. 38), 32 atoms in the conventional cell
Cell: a = 8.849 Å, b = 5.847 Å, c = 5.802 Å
Mg ×2 at 0.5000 0.5000 0.9940; neighbours 6 O at 2.06–2.29 Å
Mg ×2 at 0.0000 0.5000 0.9822; neighbours 6 O at 2.08–2.21 Å
Mg ×8 at 0.2595 0.2505 0.2448; neighbours 6 O at 2.06–2.36 Å
Ni ×2 at 0.5000 0.5000 0.4952; neighbours 6 O at 2.01–2.06 Å
C ×2 at 0.0000 0.5000 0.4528; neighbours 2 O at 1.35 Å
O ×4 at 0.2723 0.5000 0.4958; neighbours 1 Ni at 2.01 Å, 4 Mg at 2.06 Å
O ×4 at 0.2411 0.5000 0.9932; neighbours 6 Mg at 2.06–2.29 Å
O ×4 at 0.5000 0.2506 0.2446; neighbours 2 Ni at 2.06 Å, 4 Mg at 2.06–2.13 Å
O ×4 at 0.0000 0.3152 0.3146; neighbours 1 C at 1.35 Å, 4 Mg at 2.08–2.36 Å
Volume 150.1 Å³ per formula unit, formation energy -38.79 eV per formula unit

### MgCO3
Space group P-1 (No. 2), 30 atoms in the conventional cell
Cell: a = 5.824 Å, b = 5.915 Å, c = 8.090 Å, α = 69.25 °, β = 86.41 °, γ = 75.31 °
Mg ×2 at 0.5930 0.4192 0.3380; neighbours 6 O at 2.02–2.32 Å
Mg ×2 at 0.0968 0.2354 0.6589; neighbours 6 O at 2.03–2.28 Å
Mg ×2 at 0.2274 0.7569 0.0109; neighbours 8 O at 2.05–2.54 Å
C ×2 at 0.3649 0.8833 0.3057; neighbours 4 O at 1.36–1.42 Å
C ×2 at 0.9615 0.7656 0.7067; neighbours 4 O at 1.35–1.42 Å
C ×2 at 0.2773 0.2384 0.0311; neighbours 4 O at 1.33–1.46 Å
O ×2 at 0.4499 0.0420 0.1547; neighbours 2 C at 1.40–1.44 Å, 1 Mg at 2.54 Å
O ×2 at 0.8564 0.6255 0.8595; neighbours 2 C at 1.42–1.46 Å, 1 Mg at 2.30 Å
O ×2 at 0.4443 0.2638 0.5840; neighbours 1 C at 1.37 Å, 3 Mg at 2.11–2.14 Å
O ×2 at 0.9550 0.3802 0.3911; neighbours 1 C at 1.35 Å, 3 Mg at 2.11–2.16 Å
O ×2 at 0.1406 0.8507 0.7488; neighbours 1 C at 1.37 Å, 3 Mg at 2.05–2.20 Å
O ×2 at 0.2464 0.7350 0.2691; neighbours 1 C at 1.36 Å, 3 Mg at 2.03–2.32 Å
O ×2 at 0.1386 0.1530 0.9538; neighbours 1 C at 1.34 Å, 3 Mg at 2.09–2.28 Å
O ×2 at 0.4002 0.3896 0.9243; neighbours 1 C at 1.33 Å, 3 Mg at 2.02–2.47 Å
O ×2 at 0.2225 0.0342 0.3948; neighbours 2 C at 1.41 Å
Volume 42.0 Å³ per formula unit, formation energy -10.27 eV per formula unit

### MgC2O6
Space group C2/c (No. 15), 36 atoms in the conventional cell
Cell: a = 10.598 Å, b = 5.323 Å, c = 8.885 Å, β = 123.70 °
Mg ×4 at 0.0000 0.8427 0.2500; neighbours 6 O at 2.03–2.23 Å
C ×8 at 0.0520 0.3426 0.3549; neighbours 2 O at 1.25 Å, 1 C at 1.55 Å
O ×8 at 0.0935 0.5529 0.4293; neighbours 1 C at 1.25 Å, 1 Mg at 2.04 Å
O ×8 at 0.0841 0.1313 0.4294; neighbours 1 C at 1.25 Å, 1 Mg at 2.03 Å
O ×8 at 0.2065 0.7920 0.2459; neighbours 1 Mg at 2.23 Å
Volume 104.3 Å³ per formula unit, formation energy -7.55 eV per formula unit

---

## Crystal structure (±0.03 eV per atom)

### Mg2CO5
Space group Pbam (No. 55), 32 atoms in the conventional cell
Cell: a = 7.820 Å, b = 13.745 Å, c = 3.234 Å
Mg ×4 at 0.9955 0.2091 0.0000
Mg ×4 at 0.8375 0.4215 0.5000
C ×4 at 0.7009 0.1430 0.5000
O ×4 at 0.8653 0.1426 0.5000
O ×4 at 0.6202 0.2243 0.5000
O ×4 at 0.6164 0.0639 0.5000
O ×4 at 0.8586 0.3402 0.0000
O ×4 at 0.6853 0.3920 0.0000
Volume 86.9 Å³ per formula unit, formation energy -16.56 eV per formula unit